Reactions of CsF with fluorides of the 3d metals (calculated, from a machine-learned potential, ±0.04 eV)

| element | reaction | reaction energy per formula unit formed (eV) |
| --- | --- | --- |
| Mn | MnF2 + CsF -> CsMnF3 | -0.53 |
| Fe | FeF2 + CsF -> CsFeF3 | -0.47 |
| Co | CoF2 + CsF -> CsCoF3 | -0.45 |
| Ni | NiF2 + CsF -> CsNiF3 | -0.47 |